Relaxed crystal structures (computed, ±5 kJ/mol per atom)

### Sr4N3
Space group C2/m (No. 12), 14 atoms in the conventional cell
Cell: a = 6.670 Å, b = 4.125 Å, c = 11.190 Å, β = 105.45 °
Sr ×4; neighbours 6 N at 2.54–3.04 Å
Sr ×4; neighbours 3 N at 2.45–2.46 Å
N ×4; neighbours 6 Sr at 2.45–3.04 Å
N ×2; neighbours 6 Sr at 2.54–2.80 Å
Volume 148.4 Å³ per formula unit, formation energy -258 kJ/mol

### SrN6
Space group Fddd (No. 70), 56 atoms in the conventional cell
Cell: a = 6.087 Å, b = 11.505 Å, c = 11.691 Å
Sr ×8; neighbours 12 N at 2.65–3.37 Å
N ×32; neighbours 1 N at 1.17 Å, 2 Sr at 2.65–2.70 Å
N ×16; neighbours 2 N at 1.17 Å, 2 Sr at 3.37 Å
Volume 102.3 Å³ per formula unit, formation energy -31 kJ/mol

### SrN
Space group C2/m (No. 12), 16 atoms in the conventional cell
Cell: a = 13.481 Å, b = 3.777 Å, c = 6.715 Å, β = 94.72 °
Sr ×4; neighbours 7 N at 2.59–2.98 Å
Sr ×4; neighbours 4 N at 2.56–2.62 Å
N ×4; neighbours 1 N at 1.21 Å, 5 Sr at 2.61–2.98 Å
N ×4; neighbours 6 Sr at 2.56–2.62 Å
Volume 42.6 Å³ per formula unit, formation energy -107 kJ/mol

### Sr2N
Space group C2/m (No. 12), 6 atoms in the conventional cell
Cell: a = 6.640 Å, b = 3.835 Å, c = 6.958 Å, β = 90.18 °
Sr ×4; neighbours 3 N at 2.60 Å
N ×2; neighbours 6 Sr at 2.60 Å
Volume 88.6 Å³ per formula unit, formation energy -175 kJ/mol

### Sr3Ta3N5
Space group P-1 (No. 2), 22 atoms in the conventional cell
Cell: a = 6.125 Å, b = 8.194 Å, c = 8.198 Å, α = 109.38 °, β = 102.03 °, γ = 102.90 °
Sr ×2; neighbours 6 N at 2.57–3.37 Å
Sr ×2; neighbours 7 N at 2.60–3.34 Å
Sr ×2; neighbours 5 N at 2.58–2.98 Å
Ta ×2; neighbours 4 N at 1.99–2.10 Å
Ta ×2; neighbours 4 N at 2.08–2.23 Å, 2 Ta at 2.81–2.82 Å
Ta ×2; neighbours 4 N at 2.03–2.08 Å, 1 Ta at 2.81 Å
N ×2; neighbours 3 Ta at 2.04–2.18 Å, 3 Sr at 2.60–2.82 Å
N ×2; neighbours 2 Ta at 2.08–2.23 Å, 4 Sr at 2.57–2.70 Å
N ×2; neighbours 2 Ta at 1.99–2.10 Å, 4 Sr at 2.59–3.09 Å
N ×2; neighbours 3 Ta at 2.06–2.10 Å, 3 Sr at 2.66–2.98 Å
N ×2; neighbours 2 Ta at 1.99–2.03 Å, 4 Sr at 2.61–3.37 Å
Volume 180.0 Å³ per formula unit, formation energy -955 kJ/mol

### Sr3Ta2N4
Space group Pnna (No. 52), 36 atoms in the conventional cell
Cell: a = 6.110 Å, b = 10.644 Å, c = 9.861 Å
Sr ×8; neighbours 5 N at 2.64–3.08 Å
Sr ×4; neighbours 6 N at 2.78–3.13 Å
Ta ×4; neighbours 4 N at 2.00 Å, 2 Ta at 2.81 Å
Ta ×4; neighbours 4 N at 2.06–2.14 Å, 2 Ta at 2.81 Å
N ×8; neighbours 2 Ta at 2.01–2.06 Å, 4 Sr at 2.75–3.13 Å
N ×8; neighbours 2 Ta at 2.00–2.14 Å, 4 Sr at 2.64–2.87 Å
Volume 160.3 Å³ per formula unit, formation energy -716 kJ/mol


Sr3Ta2N4
Space group C2/m (No. 12), 36 atoms in the conventional cell
Cell: a = 9.487 Å, b = 16.176 Å, c = 5.708 Å, β = 126.87 °
Sr ×8 at 0.6695 0.3682 0.4152; neighbours 5 N at 2.56–3.08 Å
Sr ×4 at 0.8445 0.5000 0.0904; neighbours 6 N at 2.62–3.19 Å
Ta ×8 at 0.5951 0.1983 0.8625; neighbours 4 N at 1.95–2.11 Å, 1 Ta at 2.89 Å
N ×8 at 0.6535 0.3248 0.8748; neighbours 2 Ta at 1.95–2.11 Å, 4 Sr at 2.56–3.19 Å
N ×4 at 0.5000 0.1330 0.5000; neighbours 2 Ta at 1.99 Å, 4 Sr at 2.85–2.87 Å
N ×4 at 0.0000 0.3846 0.0000; neighbours 2 Ta at 2.02 Å, 4 Sr at 2.62–2.91 Å
Volume 175.2 Å³ per formula unit, formation energy -798 kJ/mol

SrTcN3
Space group C2/m (No. 12), 20 atoms in the conventional cell
Cell: a = 12.318 Å, b = 3.757 Å, c = 6.629 Å, β = 105.11 °
Sr ×4 at 0.3862 0.0000 0.6740; neighbours 8 N at 2.55–3.34 Å
Tc ×4 at 0.3428 0.5000 0.1422; neighbours 5 N at 1.74–2.05 Å
N ×4 at 0.1805 0.5000 0.9865; neighbours 3 Tc at 2.00–2.05 Å, 1 Sr at 2.59 Å
N ×4 at 0.4949 0.5000 0.0938; neighbours 1 N at 1.28 Å, 1 Tc at 1.98 Å, 4 Sr at 2.62–3.34 Å
N ×4 at 0.3439 0.5000 0.4045; neighbours 1 Tc at 1.74 Å, 3 Sr at 2.55–2.74 Å
Volume 74.1 Å³ per formula unit, formation energy -131 kJ/mol

SrTcN3
Space group C222_1 (No. 20), 20 atoms in the conventional cell
Cell: a = 4.168 Å, b = 12.714 Å, c = 5.542 Å
Sr ×4 at 0.5000 0.8692 0.7500; neighbours 10 N at 2.63–3.23 Å
Tc ×4 at 0.0000 0.9043 0.2500; neighbours 4 N at 1.87–1.94 Å
N ×8 at 0.8479 0.6966 0.7519; neighbours 1 N at 1.27 Å, 1 Tc at 1.94 Å, 3 Sr at 2.63–2.97 Å
N ×4 at 0.0766 0.0000 0.0000; neighbours 2 Tc at 1.87 Å, 4 Sr at 2.79–3.23 Å
Volume 73.4 Å³ per formula unit, formation energy -99 kJ/mol

SrTcN3
Space group C2/c (No. 15), 40 atoms in the conventional cell
Cell: a = 10.745 Å, b = 10.368 Å, c = 6.060 Å, β = 105.00 °
Sr ×4 at 0.5000 0.1683 0.7500; neighbours 8 N at 2.64–2.85 Å
Sr ×4 at 0.5000 0.4077 0.2500; neighbours 6 N at 2.50–2.60 Å
Tc ×8 at 0.7119 0.9117 0.7590; neighbours 4 N at 1.71–1.91 Å
N ×8 at 0.3475 0.9723 0.4883; neighbours 2 Tc at 1.90 Å, 2 Sr at 2.83–2.85 Å
N ×8 at 0.8784 0.8891 0.8341; neighbours 1 Tc at 1.74 Å, 3 Sr at 2.53–2.75 Å
N ×8 at 0.3610 0.7685 0.8370; neighbours 1 Tc at 1.71 Å, 2 Sr at 2.50–2.64 Å
Volume 81.5 Å³ per formula unit, formation energy -133 kJ/mol

SrTcN3
Space group Cmcm (No. 63), 20 atoms in the conventional cell
Cell: a = 4.148 Å, b = 12.564 Å, c = 5.654 Å
Sr ×4 at 0.5000 0.8735 0.7500; neighbours 10 N at 2.62–3.04 Å
Tc ×4 at 0.0000 0.9029 0.2500; neighbours 4 N at 1.87–1.93 Å
N ×8 at 0.1526 0.6994 0.7500; neighbours 1 N at 1.27 Å, 1 Tc at 1.93 Å, 3 Sr at 2.62–3.04 Å
N ×4 at 0.5000 0.5000 0.0000; neighbours 2 Tc at 1.87 Å, 4 Sr at 2.97 Å
Volume 73.7 Å³ per formula unit, formation energy -98 kJ/mol

Sr7TeN6
Space group C2/m (No. 12), 56 atoms in the conventional cell
Cell: a = 13.833 Å, b = 12.984 Å, c = 6.833 Å, β = 116.62 °
Sr ×4 at 0.5460 0.5000 0.8168; neighbours 4 N at 2.59–2.83 Å
Sr ×4 at 0.0382 0.5000 0.2709; neighbours 4 N at 2.50–2.68 Å
Sr ×8 at 0.2156 0.6315 0.8513; neighbours 5 N at 2.43–2.87 Å
Sr ×8 at 0.7290 0.3701 0.5991; neighbours 5 N at 2.57–2.85 Å, 1 Te at 3.15 Å
Sr ×4 at 0.0000 0.7435 0.0000; neighbours 4 N at 2.53–2.70 Å
Te ×4 at 0.0000 0.7796 0.5000; neighbours 4 N at 2.03–2.20 Å, 2 Sr at 3.15 Å
N ×8 at 0.1227 0.8047 0.8394; neighbours 1 Te at 2.20 Å, 5 Sr at 2.43–2.78 Å
N ×8 at 0.1005 0.6905 0.4273; neighbours 1 Te at 2.03 Å, 5 Sr at 2.57–2.85 Å
N ×4 at 0.1470 0.5000 0.0611; neighbours 6 Sr at 2.50–2.76 Å
N ×4 at 0.6576 0.5000 0.2804; neighbours 6 Sr at 2.58–2.87 Å
Volume 274.3 Å³ per formula unit, formation energy -673 kJ/mol